Crystal structure (computed, machine-learned potential, ±0.03 eV/atom)

Pr2SbO2
Space group I4/mmm (No. 139), 10 atoms in the conventional cell
Cell: a = 3.954 Å, c = 13.477 Å
Pr ×4 at 0.0000 0.0000 0.3391
Sb ×2 at 0.0000 0.0000 0.0000
O ×4 at 0.0000 0.5000 0.2500
Volume 105.3 Å³ per formula unit, formation energy -2.923 eV/atom